Relaxed crystal structure (computed, machine-learned potential, ±5 kJ/mol per atom)

### BaH4O3
Space group Pmc2_1 (No. 26), 16 atoms in the conventional cell
Cell: a = 3.950 Å, b = 7.052 Å, c = 5.803 Å
Ba ×2; neighbours 9 O at 2.75–3.27 Å
H ×4; neighbours 1 O at 0.99 Å
H ×2; neighbours 1 O at 0.97 Å
H ×2; neighbours 1 O at 0.96 Å
O ×2; neighbours 2 H at 0.99 Å, 3 Ba at 2.98–3.27 Å
O ×2; neighbours 1 H at 0.97 Å, 2 Ba at 2.81 Å
O ×2; neighbours 1 H at 0.96 Å, 4 Ba at 2.75–2.78 Å
Volume 80.8 Å³ per formula unit, formation energy -1301 kJ/mol